Relaxed crystal structures (calculated, machine-learned potential, ±0.03 eV/atom)

BaSr7MnTi7O20
Space group P1 (No. 1), 144 atoms in the conventional cell
Cell: a = 11.140 Å, b = 11.203 Å, c = 17.619 Å, α = 108.50 °, β = 108.41 °, γ = 90.06 °
Ba: neighbours 10 O at 2.71–3.00 Å
Sr: neighbours 9 to 10 O at 2.36–3.30 Å
Ti: neighbours 4 to 6 O at 1.81–2.46 Å
Mn: neighbours 4 O at 1.99–2.17 Å
O: neighbours 0 to 2 Ti at 1.81–2.46 Å, 1 to 4 Sr at 2.36–3.30 Å, 0 to 3 Ba at 2.71–3.00 Å, 0 to 2 Mn at 1.99–2.17 Å
Volume 491.5 Å³ per formula unit, formation energy -3.135 eV/atom

Ba3MnTa2O9
Space group P-3m1 (No. 164), 15 atoms in the conventional cell
Cell: a = 5.796 Å, c = 7.136 Å
Ba ×1 at 0.0000 0.0000 0.5000; neighbours 12 O at 2.88–2.90 Å
Ba ×2 at 0.3333 0.6667 0.1632; neighbours 12 O at 2.90–2.93 Å
Ta ×2 at 0.3333 0.6667 0.6734; neighbours 6 O at 1.92–2.08 Å
Mn ×1 at 0.0000 0.0000 0.0000; neighbours 6 O at 2.16 Å
O ×3 at 0.5000 0.0000 0.5000; neighbours 2 Ta at 2.08 Å, 4 Ba at 2.90–2.93 Å
O ×6 at 0.1735 0.8265 0.8206; neighbours 1 Ta at 1.92 Å, 1 Mn at 2.16 Å, 4 Ba at 2.88–2.92 Å
Volume 207.6 Å³ per formula unit, formation energy -3.235 eV/atom
Same arrangement of atoms: Sr3ZnTa2O9, Ba3CdTa2O9, Ba3In2WO9, Ba3In2UO9

Ba2MnTaO6
Space group I4/mmm (No. 139), 20 atoms in the conventional cell
Cell: a = 5.575 Å, c = 8.494 Å
Ba ×4 at 0.5000 0.0000 0.2500; neighbours 12 O at 2.79–2.90 Å
Ta ×2 at 0.0000 0.0000 0.0000; neighbours 6 O at 1.97–2.00 Å
Mn ×2 at 0.5000 0.5000 0.0000; neighbours 6 O at 1.94–2.28 Å
O ×4 at 0.0000 0.0000 0.2314; neighbours 1 Ta at 1.97 Å, 1 Mn at 2.28 Å, 4 Ba at 2.79 Å
O ×8 at 0.2539 0.2539 0.0000; neighbours 1 Mn at 1.94 Å, 1 Ta at 2.00 Å, 4 Ba at 2.90 Å
Volume 132.0 Å³ per formula unit, formation energy -3.067 eV/atom
Same arrangement of atoms: Rb2LiPdF6, Rb2KPdF6, Sr2MnTaO6, Rb2NaPdF6